Crystal structures (computed, machine-learned potential, ±1.2 kcal/mol per atom)

### GdSi2
Space group I4_1/amd (No. 141), 12 atoms in the conventional cell, origin choice 2
Cell: a = 3.980 Å, c = 14.517 Å
Gd ×4 at 0.5000 0.7500 0.8750; neighbours 12 Si at 3.06–3.15 Å, 8 Gd at 3.98–4.14 Å
Si ×8 at 0.0000 0.7500 0.2072; neighbours 3 Si at 2.35–2.39 Å, 6 Gd at 3.06–3.15 Å
Volume 57.5 Å³ per formula unit, formation energy -40 kcal/mol

### Gd5Si4
Space group Pnma (No. 62), 36 atoms in the conventional cell
Cell: a = 7.455 Å, b = 14.729 Å, c = 7.723 Å
Gd ×8 at 0.0284 0.4027 0.3178; neighbours 7 Si at 3.05–3.71 Å, 11 Gd at 3.52–4.50 Å
Gd ×8 at 0.6835 0.3779 0.6795; neighbours 6 Si at 2.87–3.04 Å, 10 Gd at 3.41–4.07 Å
Gd ×4 at 0.1441 0.7500 0.9901; neighbours 6 Si at 2.94–3.29 Å, 8 Gd at 3.41–3.58 Å
Si ×8 at 0.8562 0.4599 0.9730; neighbours 1 Si at 2.48 Å, 8 Gd at 2.87–3.71 Å
Si ×4 at 0.0219 0.7500 0.3999; neighbours 1 Si at 2.48 Å, 8 Gd at 2.94–3.29 Å
Si ×4 at 0.2591 0.7500 0.6246; neighbours 1 Si at 2.48 Å, 8 Gd at 2.95–3.14 Å
Volume 212.0 Å³ per formula unit, formation energy -169 kcal/mol

### GdSi
Space group Pnma (No. 62), 8 atoms in the conventional cell
Cell: a = 7.932 Å, b = 3.864 Å, c = 5.725 Å
Gd ×4 at 0.1792 0.2500 0.1151; neighbours 7 Si at 2.97–3.15 Å, 10 Gd at 3.63–4.26 Å
Si ×4 at 0.0365 0.2500 0.6254; neighbours 2 Si at 2.48 Å, 7 Gd at 2.97–3.15 Å
Volume 43.9 Å³ per formula unit, formation energy -40 kcal/mol


Crystal structures (±5 kJ/mol per atom)

Gd2Si3
Space group P-6m2 (No. 187), 5 atoms in the conventional cell
Cell: a = 3.973 Å, c = 7.954 Å
Gd ×2 at 0.3333 0.6667 0.2439
Si ×1 at 0.6667 0.3333 0.5000
Si ×1 at 0.0000 0.0000 0.0000
Si ×1 at 0.0000 0.0000 0.5000
Volume 108.7 Å³ per formula unit, formation energy −227 kJ/mol
Same arrangement of atoms: Tb2Si3

Sm3Gd
Space group P6_3/mmc (No. 194), 8 atoms in the conventional cell
Cell: a = 7.206 Å, c = 5.781 Å
Sm ×6 at 0.1670 0.3339 0.2500
Gd ×2 at 0.3333 0.6667 0.7500
Volume 130.0 Å³ per formula unit, formation energy 4 kJ/mol
Same arrangement of atoms: Na3Zn, RhAg3, Na3Os, SrCa3

SmGd3
Space group I4/mmm (No. 139), 8 atoms in the conventional cell
Cell: a = 5.046 Å, c = 10.103 Å
Sm ×2 at 0.5000 0.5000 0.5000
Gd ×4 at 0.5000 0.0000 0.7500
Gd ×2 at 0.5000 0.5000 0.0000
Volume 128.6 Å³ per formula unit, formation energy 11 kJ/mol
Same arrangement of atoms: NaHo3, Na3Mn, PmDy3, Mg3Tc

SmGd3
Space group P6_3/mmc (No. 194), 8 atoms in the conventional cell
Cell: a = 7.218 Å, c = 5.772 Å
Sm ×2 at 0.6667 0.3333 0.2500
Gd ×6 at 0.8337 0.1663 0.7500
Volume 130.2 Å³ per formula unit, formation energy 3 kJ/mol
Same arrangement of atoms: CuZn3, YbPm3, La3Yb, Ho3Sc

GdSn3
Space group Pm-3m (No. 221), 4 atoms in the conventional cell
Cell: a = 4.653 Å
Gd ×1 at 0.0000 0.0000 0.0000
Sn ×3 at 0.5000 0.0000 0.5000
Volume 100.8 Å³ per formula unit, formation energy −208 kJ/mol
Same arrangement of atoms: LaNp3, YRu3, MnNi3, UTl3

GdTc3
Space group Fm-3m (No. 225), 16 atoms in the conventional cell
Cell: a = 6.433 Å
Gd ×4 at 0.5000 0.5000 0.0000
Tc ×8 at 0.7500 0.7500 0.7500
Tc ×4 at 0.5000 0.0000 0.0000
Volume 66.6 Å³ per formula unit, formation energy 87 kJ/mol
Same arrangement of atoms: SmAg3

Gd2Te3
Space group Pnma (No. 62), 20 atoms in the conventional cell
Cell: a = 11.956 Å, b = 4.279 Å, c = 11.746 Å
Gd ×4 at 0.4822 0.7500 0.1883
Gd ×4 at 0.8034 0.7500 0.0022
Te ×4 at 0.5428 0.7500 0.6231
Te ×4 at 0.3819 0.7500 0.9436
Te ×4 at 0.7234 0.7500 0.3027
Volume 150.2 Å³ per formula unit, formation energy −791 kJ/mol

GdTe2
Space group P4/nmm (No. 129), 6 atoms in the conventional cell, origin choice 2
Cell: a = 4.398 Å, c = 8.858 Å
Gd ×2 at 0.2500 0.2500 0.7279
Te ×2 at 0.2500 0.7500 0.0000
Te ×2 at 0.2500 0.2500 0.3698
Volume 85.7 Å³ per formula unit, formation energy −405 kJ/mol
Same arrangement of atoms: CeTe2, NdTe2, TmTe2, YTe2